Crystal structures (computed, ±0.03 eV/atom)

NaMn6P7O24
Space group P2_1/m (No. 11), 76 atoms in the conventional cell
Cell: a = 5.335 Å, b = 26.517 Å, c = 6.555 Å, β = 107.27 °
Na ×2 at 0.7671 0.2500 0.5693; neighbours 4 O at 2.34–2.68 Å
Mn ×4 at 0.8786 0.8166 0.7211; neighbours 6 O at 2.08–2.32 Å
Mn ×4 at 0.1826 0.0439 0.6853; neighbours 6 O at 2.12–2.37 Å
Mn ×4 at 0.7886 0.0983 0.9134; neighbours 6 O at 2.13–2.27 Å
P ×4 at 0.2453 0.3321 0.8058; neighbours 4 O at 1.50–1.64 Å
P ×4 at 0.3170 0.6102 0.6147; neighbours 4 O at 1.49–1.59 Å
P ×2 at 0.4609 0.7500 0.9135; neighbours 4 O at 1.50–1.57 Å
P ×4 at 0.7118 0.5243 0.7954; neighbours 4 O at 1.51–1.58 Å
O ×4 at 0.8638 0.9792 0.6333; neighbours 1 P at 1.52 Å, 2 Mn at 2.12–2.37 Å
O ×4 at 0.5878 0.0257 0.8258; neighbours 1 P at 1.52 Å, 2 Mn at 2.14–2.20 Å
O ×4 at 0.8733 0.9519 0.0030; neighbours 1 P at 1.51 Å, 2 Mn at 2.15–2.18 Å
O ×4 at 0.4604 0.9413 0.7042; neighbours 2 P at 1.58 Å
O ×4 at 0.1421 0.9043 0.3942; neighbours 1 P at 1.52 Å, 2 Mn at 2.15 Å
O ×2 at 0.8249 0.2500 0.2130; neighbours 1 P at 1.50 Å, 2 Mn at 2.32 Å, 1 Na at 2.45 Å
O ×2 at 0.3519 0.2500 0.2190; neighbours 1 P at 1.51 Å, 2 Mn at 2.25 Å, 1 Na at 2.68 Å
O ×4 at 0.4940 0.2966 0.9334; neighbours 2 P at 1.57–1.64 Å
O ×4 at 0.5094 0.8493 0.6107; neighbours 1 P at 1.49 Å, 1 Mn at 2.08 Å
O ×4 at 0.0655 0.3350 0.9470; neighbours 1 P at 1.52 Å, 2 Mn at 2.16–2.27 Å
O ×4 at 0.3851 0.3808 0.7893; neighbours 1 P at 1.51 Å, 2 Mn at 2.14–2.27 Å
O ×4 at 0.1175 0.3054 0.5986; neighbours 1 P at 1.50 Å, 1 Mn at 2.12 Å, 1 Na at 2.34 Å
O ×4 at 0.1556 0.8776 0.7658; neighbours 1 P at 1.53 Å, 2 Mn at 2.13–2.15 Å
Volume 442.7 Å³ per formula unit, formation energy -2.526 eV/atom

K2NaCl3
Space group P-3m1 (No. 164), 6 atoms in the conventional cell
Cell: a = 4.236 Å, c = 10.495 Å
K ×2 at 0.3333 0.6667 0.6780; neighbours 6 Cl at 3.08 Å
Na ×1 at 0.0000 0.0000 0.0000; neighbours 6 Cl at 2.87 Å
Cl ×2 at 0.3333 0.6667 0.1436; neighbours 3 Na at 2.87 Å, 3 K at 3.08 Å
Cl ×1 at 0.0000 0.0000 0.5000; neighbours 6 K at 3.08 Å
Volume 163.1 Å³ per formula unit, formation energy -2.206 eV/atom

MgCo3TeO8
Space group Cm (No. 8), 26 atoms in the conventional cell
Cell: a = 10.134 Å, b = 5.716 Å, c = 6.089 Å, β = 125.99 °
Mg ×2 at 0.3661 0.5000 0.1343; neighbours 4 O at 1.93–2.07 Å
Co ×4 at 0.2526 0.2458 0.5018; neighbours 6 O at 1.87–2.01 Å
Co ×2 at 0.4982 0.0000 0.9947; neighbours 6 O at 1.99–2.13 Å
Te ×2 at 0.4990 0.0000 0.5056; neighbours 6 O at 1.91–1.97 Å
O ×2 at 0.7381 0.0000 0.7156; neighbours 1 Te at 1.97 Å, 2 Co at 2.01 Å, 1 Mg at 2.07 Å
O ×4 at 0.5119 0.2281 0.2837; neighbours 1 Te at 1.94 Å, 1 Mg at 1.96 Å, 2 Co at 1.98–2.13 Å
O ×2 at 0.7588 0.5000 0.7093; neighbours 3 Co at 1.87–1.99 Å
O ×4 at 0.4842 0.2347 0.7126; neighbours 2 Co at 1.90–2.12 Å, 1 Te at 1.91 Å
O ×2 at 0.2398 0.5000 0.2784; neighbours 1 Mg at 1.93 Å, 3 Co at 1.94–2.00 Å
O ×2 at 0.2599 0.0000 0.2968; neighbours 2 Co at 1.91 Å, 1 Te at 1.97 Å
Volume 142.7 Å³ per formula unit, formation energy -1.461 eV/atom

NdTe
Space group P4/mmm (No. 123), 2 atoms in the conventional cell
Cell: a = 3.374 Å, c = 6.128 Å
Nd ×1 at 0.5000 0.5000 0.0000; neighbours 2 Te at 3.06 Å, 8 Nd at 3.37–4.77 Å
Te ×1 at 0.5000 0.5000 0.5000; neighbours 2 Nd at 3.06 Å
Volume 69.8 Å³ per formula unit, formation energy -0.146 eV/atom

* * *

Crystal structure (±0.05 eV per atom)

SnPtH12N4Cl6
Space group Cmce (No. 64), 96 atoms in the conventional cell
Cell: a = 11.690 Å, b = 10.907 Å, c = 10.336 Å
Sn ×4 at 0.5000 0.0000 0.0000; neighbours 6 Cl at 2.41–2.44 Å
H ×16 at 0.6430 0.4356 0.8232; neighbours 1 N at 1.02 Å
H ×16 at 0.6987 0.3975 0.9638; neighbours 1 N at 1.02 Å
H ×16 at 0.6029 0.3093 0.8968; neighbours 1 N at 1.02 Å
Pt ×4 at 0.5000 0.5000 0.0000; neighbours 4 N at 2.05 Å
N ×16 at 0.6248 0.3987 0.9115; neighbours 3 H at 1.02 Å, 1 Pt at 2.05 Å
Cl ×16 at 0.8522 0.4112 0.1371; neighbours 1 Sn at 2.44 Å
Cl ×8 at 0.5000 0.8159 0.8712; neighbours 1 Sn at 2.41 Å
Volume 329.5 Å³ per formula unit, formation energy -15.91 eV per formula unit